## Relaxed crystal structure (computed, from a machine-learned potential, ±0.03 eV per atom)

Mg14HfBO15
Space group Pmm2 (No. 25), 31 atoms in the conventional cell
Cell: a = 4.224 Å, b = 8.810 Å, c = 8.393 Å
Hf ×1 at 0.5000 0.5000 0.0112; neighbours 6 O at 2.01–2.11 Å
Mg ×1 at 0.5000 0.0000 0.5081; neighbours 5 O at 1.95–2.27 Å, 1 B at 2.37 Å
Mg ×1 at 0.5000 0.5000 0.5020; neighbours 6 O at 2.06–2.16 Å
Mg ×2 at 0.0000 0.2219 0.0020; neighbours 6 O at 1.96–2.45 Å
Mg ×2 at 0.0000 0.2470 0.5073; neighbours 6 O at 2.11–2.23 Å
Mg ×1 at 0.0000 0.0000 0.7613; neighbours 4 O at 2.03–2.39 Å, 2 B at 2.13 Å
Mg ×1 at 0.0000 0.5000 0.7437; neighbours 6 O at 2.02–2.26 Å
Mg ×1 at 0.0000 0.0000 0.2467; neighbours 6 O at 2.04–2.24 Å
Mg ×1 at 0.0000 0.5000 0.2670; neighbours 6 O at 1.98–2.22 Å
Mg ×2 at 0.5000 0.2548 0.7544; neighbours 5 O at 2.10–2.17 Å, 1 B at 2.26 Å
Mg ×2 at 0.5000 0.2288 0.2556; neighbours 6 O at 2.02–2.39 Å
B ×1 at 0.5000 0.0000 0.7901; neighbours 5 Mg at 2.13–2.37 Å
O ×1 at 0.5000 0.5000 0.7598; neighbours 1 Hf at 2.11 Å, 5 Mg at 2.12–2.16 Å
O ×1 at 0.5000 0.0000 0.2758; neighbours 5 Mg at 1.95–2.13 Å
O ×1 at 0.5000 0.5000 0.2564; neighbours 1 Hf at 2.06 Å, 5 Mg at 2.06–2.39 Å
O ×2 at 0.0000 0.2711 0.7571; neighbours 6 Mg at 2.02–2.39 Å
O ×2 at 0.0000 0.2485 0.2547; neighbours 6 Mg at 2.12–2.22 Å
O ×1 at 0.0000 0.0000 0.0032; neighbours 4 Mg at 1.96–2.04 Å
O ×1 at 0.0000 0.5000 0.0129; neighbours 2 Hf at 2.11 Å, 4 Mg at 2.13–2.45 Å
O ×1 at 0.0000 0.0000 0.5141; neighbours 6 Mg at 2.08–2.24 Å
O ×1 at 0.0000 0.5000 0.5031; neighbours 6 Mg at 1.98–2.23 Å
O ×2 at 0.5000 0.2715 0.0123; neighbours 1 Hf at 2.01 Å, 4 Mg at 2.08–2.17 Å
O ×2 at 0.5000 0.2575 0.5040; neighbours 6 Mg at 2.10–2.27 Å
Volume 312.3 Å³ per formula unit, formation energy -84.82 eV per formula unit